## Relaxed crystal structures (calculated, ±1.2 kcal/mol per atom)

### C2H8BrN
Space group C2/c (No. 15), 96 atoms in the conventional cell
Cell: a = 13.790 Å, b = 5.393 Å, c = 13.246 Å, β = 92.86 °
H ×8 at 0.9980 0.9134 0.6410; neighbours 1 C at 1.09 Å
H ×8 at 0.5623 0.7960 0.5654; neighbours 1 C at 1.09 Å
H ×8 at 0.5818 0.1983 0.6998; neighbours 1 C at 1.09 Å
H ×8 at 0.5773 0.2397 0.5656; neighbours 1 C at 1.09 Å
H ×8 at 0.6374 0.6204 0.7164; neighbours 1 N at 1.04 Å
H ×8 at 0.6437 0.6173 0.4939; neighbours 1 C at 1.09 Å
H ×8 at 0.6898 0.8542 0.5772; neighbours 1 C at 1.09 Å
H ×8 at 0.7122 0.4542 0.6489; neighbours 1 N at 1.04 Å
C ×8 at 0.5696 0.3299 0.6382; neighbours 3 H at 1.09 Å, 1 N at 1.48 Å
C ×8 at 0.6342 0.7131 0.5649; neighbours 3 H at 1.09 Å, 1 N at 1.48 Å
Br ×8 at 0.6326 0.8370 0.8616
N ×8 at 0.6431 0.5297 0.6480; neighbours 2 H at 1.04 Å, 2 C at 1.48 Å
Volume 123.0 Å³ per formula unit, formation energy -86 kcal/mol

### C4H11Br2N
Space group Pnma (No. 62), 72 atoms in the conventional cell
Cell: a = 19.532 Å, b = 6.835 Å, c = 5.710 Å
H ×8 at 0.1557 0.1173 0.2124; neighbours 1 C at 1.09 Å
H ×8 at 0.0389 0.3812 0.2558; neighbours 1 C at 1.09 Å
H ×4 at 0.9993 0.2500 0.4921; neighbours 1 C at 1.09 Å
H ×8 at 0.1074 0.9439 0.5351; neighbours 1 C at 1.09 Å
H ×8 at 0.1573 0.0740 0.7458; neighbours 1 C at 1.09 Å
H ×8 at 0.0662 0.0770 0.7659; neighbours 1 C at 1.09 Å
C ×4 at 0.1617 0.2500 0.3156; neighbours 2 H at 1.09 Å, 1 N at 1.49 Å, 1 Br at 1.93 Å
C ×4 at 0.0405 0.2500 0.3635; neighbours 3 H at 1.09 Å, 1 N at 1.50 Å
C ×8 at 0.1098 0.0722 0.6475; neighbours 3 H at 1.09 Å, 1 N at 1.49 Å
Br ×4 at 0.2531 0.2500 0.4448; neighbours 1 C at 1.93 Å
Br ×4 at 0.0829 0.7500 0.1166
N ×4 at 0.1067 0.2500 0.4966; neighbours 4 C at 1.49 Å
Volume 190.6 Å³ per formula unit, formation energy -84 kcal/mol

### Na2PtH4C4N4Br2O2
Space group Pnma (No. 62), 76 atoms in the conventional cell
Cell: a = 11.710 Å, b = 15.048 Å, c = 6.388 Å
Na ×8 at 0.7398 0.0236 0.5368; neighbours 2 O at 2.39–2.41 Å, 4 N at 2.47–2.65 Å
H ×8 at 0.9700 0.9910 0.7553; neighbours 1 O at 0.97 Å
H ×8 at 0.9151 0.0804 0.8123; neighbours 1 O at 0.97 Å
Pt ×4 at 0.4876 0.7500 0.9329; neighbours 4 C at 2.00 Å, 2 Br at 2.47 Å
C ×8 at 0.3929 0.6564 0.0714; neighbours 1 N at 1.16 Å, 1 Pt at 2.00 Å
C ×8 at 0.5818 0.6537 0.8021; neighbours 1 N at 1.16 Å, 1 Pt at 2.00 Å
Br ×4 at 0.6393 0.2500 0.3767; neighbours 1 Pt at 2.47 Å
Br ×4 at 0.8821 0.2500 0.7399; neighbours 1 Pt at 2.48 Å
N ×8 at 0.3403 0.6022 0.1573; neighbours 1 C at 1.16 Å, 2 Na at 2.47–2.55 Å
N ×8 at 0.6343 0.5945 0.7357; neighbours 1 C at 1.16 Å, 2 Na at 2.51–2.65 Å
O ×8 at 0.8972 0.0193 0.7788; neighbours 2 H at 0.97 Å, 2 Na at 2.39–2.41 Å
Volume 281.4 Å³ per formula unit, formation energy -215 kcal/mol

### OsH16C4N8S4Br8O3
Space group P-1 (No. 2), 88 atoms in the conventional cell
Cell: a = 8.893 Å, b = 8.985 Å, c = 16.812 Å, α = 88.88 °, β = 89.18 °, γ = 82.73 °
H ×2 at 0.8801 0.4527 0.1595; neighbours 1 N at 1.01 Å
H ×2 at 0.5329 0.1156 0.8431; neighbours 1 N at 1.01 Å
H ×2 at 0.8846 0.4319 0.3356; neighbours 1 N at 1.01 Å
H ×2 at 0.5270 0.0934 0.6581; neighbours 1 N at 1.01 Å
H ×2 at 0.0646 0.3941 0.1242; neighbours 1 N at 1.02 Å
H ×2 at 0.6058 0.9348 0.8755; neighbours 1 N at 1.02 Å
H ×2 at 0.0679 0.3961 0.3753; neighbours 1 N at 1.02 Å
H ×2 at 0.6064 0.9156 0.6271; neighbours 1 N at 1.02 Å
H ×2 at 0.9408 0.2533 0.9459; neighbours 1 N at 1.01 Å
H ×2 at 0.7579 0.0568 0.0511; neighbours 1 N at 1.01 Å
H ×2 at 0.9369 0.2663 0.5602; neighbours 1 N at 1.01 Å
H ×2 at 0.7707 0.0493 0.4527; neighbours 1 N at 1.01 Å
H ×2 at 0.0955 0.3034 0.9981; neighbours 1 N at 1.02 Å
H ×2 at 0.7034 0.9043 0.0003; neighbours 1 N at 1.02 Å
H ×2 at 0.0939 0.3147 0.5062; neighbours 1 N at 1.02 Å
H ×2 at 0.7127 0.8938 0.5030; neighbours 1 N at 1.02 Å
Os ×2 at 0.1354 0.1338 0.7505; neighbours 6 Br at 2.48–2.50 Å
C ×2 at 0.8943 0.3476 0.0542; neighbours 2 N at 1.31 Å, 1 S at 1.77 Å
C ×2 at 0.6532 0.1037 0.9447; neighbours 2 N at 1.31 Å, 1 S at 1.77 Å
C ×2 at 0.8965 0.3463 0.4474; neighbours 2 N at 1.31 Å, 1 S at 1.77 Å
C ×2 at 0.6566 0.0894 0.5580; neighbours 2 N at 1.31 Å, 1 S at 1.77 Å
S ×2 at 0.6955 0.3441 0.0568; neighbours 1 C at 1.77 Å, 1 S at 2.03 Å
S ×2 at 0.6539 0.3006 0.9417; neighbours 1 C at 1.77 Å, 1 S at 2.03 Å
S ×2 at 0.6988 0.3368 0.4451; neighbours 1 C at 1.77 Å, 1 S at 2.03 Å
S ×2 at 0.6521 0.2869 0.5602; neighbours 1 C at 1.77 Å, 1 S at 2.03 Å
Br ×2 at 0.0058 0.9995 0.6489; neighbours 1 Os at 2.49 Å
Br ×2 at 0.0043 0.0064 0.8587; neighbours 1 Os at 2.49 Å
Br ×2 at 0.9238 0.3419 0.7484; neighbours 1 Os at 2.48 Å
Br ×2 at 0.6526 0.0750 0.2453; neighbours 1 Os at 2.49 Å
Br ×2 at 0.2700 0.2700 0.8502; neighbours 1 Os at 2.50 Å
Br ×2 at 0.2705 0.2613 0.6430; neighbours 1 Os at 2.49 Å
Br ×2 at 0.3183 0.3181 0.0779
Br ×2 at 0.3211 0.3349 0.4194
N ×2 at 0.9499 0.3986 0.1187; neighbours 2 H at 1.01 Å, 1 C at 1.31 Å
N ×2 at 0.5993 0.0485 0.8808; neighbours 2 H at 1.01 Å, 1 C at 1.31 Å
N ×2 at 0.9534 0.3953 0.3810; neighbours 2 H at 1.01 Å, 1 C at 1.31 Å
N ×2 at 0.5984 0.0298 0.6215; neighbours 2 H at 1.01 Å, 1 C at 1.31 Å
N ×2 at 0.9815 0.3005 0.9940; neighbours 2 H at 1.01 Å, 1 C at 1.31 Å
N ×2 at 0.7061 0.0171 0.0041; neighbours 2 H at 1.01 Å, 1 C at 1.31 Å
N ×2 at 0.9805 0.3076 0.5097; neighbours 2 H at 1.01 Å, 1 C at 1.31 Å
N ×2 at 0.7166 0.0067 0.4997; neighbours 2 H at 1.01 Å, 1 C at 1.31 Å
O ×2 at 0.7054 0.4165 0.2539; neighbours 1 O at 1.28 Å
O ×2 at 0.5173 0.4928 0.7860; neighbours 1 O at 1.26 Å
O ×2 at 0.5703 0.4740 0.2715; neighbours 2 O at 1.26–1.28 Å
Volume 666.0 Å³ per formula unit, formation energy -204 kcal/mol

### C2H8BrNOS
Space group Pbcn (No. 60), 112 atoms in the conventional cell
Cell: a = 10.221 Å, b = 11.244 Å, c = 10.620 Å
H ×8 at 0.0211 0.2705 0.8997; neighbours 1 N at 1.03 Å
H ×8 at 0.0190 0.1854 0.0362; neighbours 1 N at 1.03 Å
H ×8 at 0.1543 0.1056 0.7291; neighbours 1 C at 1.09 Å
H ×8 at 0.3260 0.1412 0.7491; neighbours 1 C at 1.09 Å
H ×8 at 0.2069 0.2586 0.7342; neighbours 1 C at 1.09 Å
H ×8 at 0.1648 0.9667 0.9281; neighbours 1 C at 1.09 Å
H ×8 at 0.1945 0.0276 0.0832; neighbours 1 C at 1.09 Å
H ×8 at 0.3289 0.0056 0.9759; neighbours 1 C at 1.09 Å
C ×8 at 0.2253 0.1683 0.7669; neighbours 3 H at 1.09 Å, 1 S at 1.74 Å
C ×8 at 0.2251 0.0258 0.9849; neighbours 3 H at 1.09 Å, 1 S at 1.74 Å
S ×8 at 0.2046 0.1706 0.9299; neighbours 1 O at 1.44 Å, 1 N at 1.59 Å, 2 C at 1.74 Å
Br ×4 at 0.0000 0.4323 0.7500
Br ×4 at 0.0000 0.1129 0.2500
N ×8 at 0.0519 0.1948 0.9454; neighbours 2 H at 1.03 Å, 1 S at 1.59 Å
O ×8 at 0.2939 0.2510 0.9909; neighbours 1 S at 1.44 Å
Volume 152.6 Å³ per formula unit, formation energy -99 kcal/mol

### C2H8Br3N4OS2Sb
Space group Cmce (No. 64), 168 atoms in the conventional cell
Cell: a = 12.107 Å, b = 11.464 Å, c = 18.423 Å
Sb ×8 at 0.5000 0.9085 0.5972; neighbours 2 S at 2.53 Å, 2 Br at 2.65–2.85 Å
H ×16 at 0.6766 0.1881 0.5649; neighbours 1 N at 1.01 Å
H ×16 at 0.7021 0.3372 0.5723; neighbours 1 N at 1.01 Å
H ×16 at 0.2662 0.5599 0.6468; neighbours 1 N at 1.01 Å
H ×16 at 0.3607 0.6191 0.7083; neighbours 1 N at 1.01 Å
C ×16 at 0.2837 0.7363 0.6441; neighbours 2 N at 1.31 Å, 1 S at 1.76 Å
S ×16 at 0.8493 0.3554 0.6861; neighbours 1 C at 1.76 Å, 1 Sb at 2.53 Å
Br ×8 at 0.5000 0.0996 0.6963; neighbours 1 Sb at 2.85 Å
Br ×8 at 0.5000 0.7023 0.5329; neighbours 1 Sb at 2.65 Å
Br ×8 at 0.2107 0.5000 0.5000
N ×16 at 0.7128 0.2554 0.5916; neighbours 2 H at 1.01 Å, 1 C at 1.31 Å
N ×16 at 0.3033 0.6308 0.6688; neighbours 2 H at 1.01 Å, 1 C at 1.31 Å
O ×8 at 0.5000 0.4377 0.6488
Volume 319.6 Å³ per formula unit, formation energy -86 kcal/mol